## Relaxed crystal structures (computed, from a machine-learned potential, ±1.2 kcal/mol per atom)

InBi
Space group F-43m (No. 216), 8 atoms in the conventional cell
Cell: a = 6.665 Å
In ×4 at 0.7500 0.2500 0.7500; neighbours 4 Bi at 2.89 Å
Bi ×4 at 0.0000 0.0000 0.0000; neighbours 4 In at 2.89 Å
Volume 74.0 Å³ per formula unit, formation energy 0 kcal/mol
Same arrangement of atoms: CdC, ZrH, VN, CoO

In2Bi
Space group P6/mmm (No. 191), 3 atoms in the conventional cell
Cell: a = 5.407 Å, c = 3.333 Å
In ×2 at 0.6667 0.3333 0.5000; neighbours 5 In at 3.12–3.33 Å, 6 Bi at 3.54 Å
Bi ×1 at 0.0000 0.0000 0.0000; neighbours 2 Bi at 3.33 Å, 12 In at 3.54 Å
Volume 84.4 Å³ per formula unit, formation energy 4 kcal/mol
Same arrangement of atoms: Li2Pd, Mg2Dy

K11In6Bi9
Space group P-1 (No. 2), 52 atoms in the conventional cell
Cell: a = 12.016 Å, b = 13.213 Å, c = 13.558 Å, α = 91.02 °, β = 116.09 °, γ = 103.97 °
K ×2 at 0.8432 0.2606 0.2959; neighbours 6 Bi at 3.57–3.87 Å, 4 In at 3.60–4.13 Å, 5 K at 3.87–4.21 Å
K ×2 at 0.7901 0.6879 0.4890; neighbours 6 Bi at 3.47–3.83 Å, 2 In at 3.74–3.76 Å, 5 K at 3.95–4.57 Å
K ×2 at 0.5999 0.4571 0.8058; neighbours 6 Bi at 3.54–3.94 Å, 2 In at 3.64–3.84 Å, 8 K at 4.07–5.00 Å
K ×2 at 0.6820 0.0131 0.6341; neighbours 4 In at 3.57–4.30 Å, 5 Bi at 3.58–3.96 Å, 5 K at 3.65–4.79 Å
K ×2 at 0.8346 0.2809 0.7833; neighbours 5 K at 3.57–5.02 Å, 5 Bi at 3.57–3.70 Å, 5 In at 3.76–4.30 Å
K ×2 at 0.3254 0.2523 0.2848; neighbours 6 Bi at 3.54–3.94 Å, 3 In at 3.63–3.82 Å, 5 K at 3.69–4.61 Å
K ×2 at 0.3122 0.9831 0.9300; neighbours 5 Bi at 3.63–4.19 Å, 4 In at 3.72–4.04 Å, 6 K at 3.87–4.77 Å
K ×2 at 0.8093 0.9765 0.4072; neighbours 6 Bi at 3.54–4.12 Å, 3 In at 3.73–4.08 Å, 5 K at 3.97–4.23 Å
K ×2 at 0.8163 0.5450 0.1930; neighbours 6 Bi at 3.54–3.92 Å, 2 In at 3.64–3.90 Å, 8 K at 4.07–5.00 Å
K ×2 at 0.5241 0.7202 0.9331; neighbours 5 Bi at 3.43–3.60 Å, 8 K at 3.94–4.85 Å, 1 In at 4.27 Å
K ×1 at 0.0000 0.5000 0.0000; neighbours 6 Bi at 3.53–3.74 Å, 6 K at 3.57–4.23 Å, 2 In at 3.77 Å
K ×1 at 0.0000 0.0000 0.0000; neighbours 4 In at 3.61–3.80 Å, 4 Bi at 3.70–3.75 Å, 8 K at 4.31–5.02 Å
In ×2 at 0.0928 0.1503 0.7986; neighbours 4 Bi at 2.95–3.08 Å, 6 K at 3.72–4.30 Å
In ×2 at 0.9889 0.2431 0.1168; neighbours 4 Bi at 2.94–3.13 Å, 6 K at 3.60–4.16 Å
In ×2 at 0.9107 0.4470 0.5397; neighbours 1 In at 2.89 Å, 3 Bi at 3.00–3.04 Å, 5 K at 3.64–4.30 Å
In ×2 at 0.3487 0.7954 0.5523; neighbours 4 Bi at 2.99–3.02 Å, 6 K at 3.57–4.08 Å
In ×2 at 0.4033 0.5561 0.4637; neighbours 1 In at 2.88 Å, 3 Bi at 2.98–3.05 Å, 3 K at 3.64–3.82 Å
In ×2 at 0.5287 0.1573 0.8016; neighbours 4 Bi at 2.91–3.11 Å, 7 K at 3.73–4.27 Å
Bi ×2 at 0.9356 0.2261 0.5788; neighbours 3 In at 3.01–3.08 Å, 6 K at 3.57–3.96 Å
Bi ×2 at 0.8467 0.7157 0.9960; neighbours 2 In at 2.95–2.97 Å, 7 K at 3.54–3.90 Å
Bi ×2 at 0.3283 0.2589 0.7825; neighbours 2 In at 2.95 Å, 6 K at 3.43–4.19 Å
Bi ×2 at 0.4895 0.9305 0.7739; neighbours 2 In at 2.91–2.99 Å, 7 K at 3.54–3.94 Å
Bi ×2 at 0.6487 0.4055 0.3452; neighbours 3 In at 2.98–3.02 Å, 6 K at 3.54–3.79 Å
Bi ×2 at 0.7397 0.2920 0.0076; neighbours 2 In at 2.94–2.97 Å, 7 K at 3.57–3.81 Å
Bi ×2 at 0.5011 0.2220 0.5740; neighbours 3 In at 3.02–3.11 Å, 7 K at 3.62–4.12 Å
Bi ×2 at 0.1307 0.4552 0.2792; neighbours 3 In at 3.04–3.13 Å, 7 K at 3.53–3.94 Å
Bi ×2 at 0.9707 0.9204 0.7246; neighbours 2 In at 2.97–3.05 Å, 8 K at 3.66–4.04 Å
Volume 928.6 Å³ per formula unit, formation energy -258 kcal/mol